# Crystal structures (computed, machine-learned potential, ±1.2 kcal/mol per atom)

MgH4Cl2O2
Space group C2/m (No. 12), 18 atoms in the conventional cell
Cell: a = 7.299 Å, b = 8.503 Å, c = 3.629 Å, β = 99.08 °
Mg ×2 at 0.5000 0.5000 0.5000
H ×8 at 0.0835 0.3056 0.6621
Cl ×4 at 0.7408 0.5000 0.0600
O ×4 at 0.0000 0.2374 0.5000
Volume 111.2 Å³ per formula unit, formation energy -320 kcal/mol

MgH16Cl2O8
Space group Pbca (No. 61), 108 atoms in the conventional cell
Cell: a = 7.604 Å, b = 11.881 Å, c = 13.665 Å
Mg ×4 at 0.5000 0.5000 0.5000
H ×8 at 0.2670 0.5465 0.3609
H ×8 at 0.4484 0.2815 0.4387
H ×8 at 0.2231 0.5870 0.5991
H ×8 at 0.4260 0.2865 0.5517
H ×8 at 0.1766 0.4609 0.5874
H ×8 at 0.3904 0.2372 0.7110
H ×8 at 0.2155 0.2598 0.6600
H ×8 at 0.4434 0.5450 0.3065
Cl ×8 at 0.4781 0.3569 0.8296
O ×8 at 0.4678 0.3291 0.4952
O ×8 at 0.3841 0.5141 0.3632
O ×8 at 0.2585 0.5181 0.5658
O ×8 at 0.3261 0.2194 0.6516
Volume 308.7 Å³ per formula unit, formation energy -792 kcal/mol

MgH4Cl2O8
Space group P2_1/c (No. 14), 30 atoms in the conventional cell
Cell: a = 6.297 Å, b = 5.356 Å, c = 9.776 Å, β = 97.42 °
Mg ×2 at 0.5000 0.0000 0.0000
H ×4 at 0.1186 0.7617 0.9482
H ×4 at 0.2366 0.6444 0.0801
Cl ×4 at 0.7449 0.8280 0.7589
O ×4 at 0.5408 0.8017 0.8206
O ×4 at 0.8926 0.6377 0.8271
O ×4 at 0.6955 0.7561 0.6121
O ×4 at 0.2356 0.7905 0.0215
Volume 163.5 Å³ per formula unit, formation energy -308 kcal/mol

MgH8Cl2O12
Space group C2/m (No. 12), 46 atoms in the conventional cell
Cell: a = 11.120 Å, b = 7.827 Å, c = 6.020 Å, β = 112.60 °
Mg ×2 at 0.0000 0.0000 0.5000
H ×8 at 0.6437 0.5988 0.2475
H ×8 at 0.9492 0.6719 0.3676
Cl ×4 at 0.7995 0.5000 0.9027
O ×4 at 0.6183 0.5000 0.3138
O ×4 at 0.6589 0.5000 0.8354
O ×8 at 0.8381 0.6497 0.8134
O ×4 at 0.0000 0.7449 0.5000
O ×4 at 0.8564 0.5000 0.1636
Volume 241.9 Å³ per formula unit, formation energy -474 kcal/mol

* * *

# Crystal structure (±0.05 eV per atom)

### RbMgH12Cl3O6
Space group C2/c (No. 15), 92 atoms in the conventional cell
Cell: a = 9.270 Å, b = 9.492 Å, c = 13.248 Å, β = 90.09 °
Rb ×4 at 0.5000 0.0009 0.7500; neighbours 6 Cl at 3.28–3.35 Å
Mg ×4 at 0.0000 0.0000 0.0000; neighbours 6 O at 2.04 Å
H ×8 at 0.8447 0.8025 0.5951; neighbours 1 O at 0.97 Å
H ×8 at 0.7236 0.9197 0.0246; neighbours 1 O at 0.97 Å
H ×8 at 0.8051 0.8451 0.1118; neighbours 1 O at 0.97 Å
H ×8 at 0.9362 0.7188 0.5180; neighbours 1 O at 0.97 Å
H ×8 at 0.8683 0.9078 0.3274; neighbours 1 O at 0.97 Å
H ×8 at 0.8790 0.9292 0.8212; neighbours 1 O at 0.97 Å
Cl ×8 at 0.2535 0.2594 0.7463; neighbours 2 Rb at 3.28–3.35 Å
Cl ×4 at 0.5000 0.0000 0.0000; neighbours 2 Rb at 3.31 Å
O ×8 at 0.9030 0.8129 0.5348; neighbours 2 H at 0.97 Å, 1 Mg at 2.04 Å
O ×8 at 0.8191 0.8948 0.0486; neighbours 2 H at 0.97 Å, 1 Mg at 2.06 Å
O ×8 at 0.9152 0.9891 0.3574; neighbours 2 H at 0.97 Å, 1 Mg at 2.05 Å
Volume 291.4 Å³ per formula unit, formation energy -32.38 eV per formula unit